## Crystal structure (computed, ±0.7 kcal/mol per atom)

### CaNdMn2O6
Space group Pmn2_1 (No. 31), 20 atoms in the conventional cell
Cell: a = 7.557 Å, b = 5.392 Å, c = 5.338 Å
Ca ×2 at 0.0000 0.2910 0.5077; neighbours 10 O at 2.34–3.03 Å
Nd ×2 at 0.0000 0.7894 0.9920; neighbours 12 O at 2.34–3.22 Å
Mn ×4 at 0.7503 0.2514 0.9996; neighbours 6 O at 1.93–1.95 Å
O ×2 at 0.0000 0.7348 0.4275; neighbours 2 Mn at 1.93 Å, 2 Nd at 2.34–3.03 Å, 2 Ca at 2.43–3.03 Å
O ×2 at 0.0000 0.2343 0.0727; neighbours 2 Mn at 1.93 Å, 2 Ca at 2.34–3.03 Å, 2 Nd at 2.44–3.02 Å
O ×4 at 0.7878 0.5386 0.7884; neighbours 2 Mn at 1.93 Å, 2 Nd at 2.36–3.22 Å, 2 Ca at 2.57–2.63 Å
O ×4 at 0.2114 0.0376 0.7119; neighbours 2 Mn at 1.94 Å, 1 Ca at 2.37 Å, 2 Nd at 2.56–2.65 Å
Volume 108.7 Å³ per formula unit, formation energy -644 kcal/mol